# Relaxed crystal structure (calculated, ±3 kJ/mol per atom)

### Na3VP2O9
Space group P2_1/m (No. 11), 30 atoms in the conventional cell
Cell: a = 6.201 Å, b = 6.346 Å, c = 9.605 Å, β = 108.22 °
Na ×4 at 0.8848 0.5187 0.1553; neighbours 7 O at 2.24–3.02 Å
Na ×2 at 0.4195 0.2500 0.1940; neighbours 6 O at 2.19–2.86 Å
V ×2 at 0.2857 0.2500 0.5786; neighbours 6 O at 1.61–2.02 Å
P ×2 at 0.7569 0.2500 0.5022; neighbours 4 O at 1.53 Å
P ×2 at 0.6544 0.2500 0.9029; neighbours 4 O at 1.53–1.59 Å
O ×2 at 0.9923 0.2500 0.6177; neighbours 1 P at 1.53 Å, 1 V at 1.97 Å, 2 Na at 2.54 Å
O ×4 at 0.2822 0.5578 0.5991; neighbours 1 P at 1.53 Å, 1 V at 1.96 Å, 2 Na at 2.56–2.90 Å
O ×2 at 0.8243 0.7500 0.5972; neighbours 1 V at 1.61 Å, 3 Na at 2.86–3.02 Å
O ×2 at 0.4145 0.7500 0.4123; neighbours 1 P at 1.53 Å, 1 V at 1.83 Å
O ×2 at 0.6025 0.7500 0.2006; neighbours 1 P at 1.59 Å, 1 V at 2.02 Å, 2 Na at 2.43 Å
O ×2 at 0.3495 0.7500 0.9386; neighbours 1 P at 1.53 Å, 3 Na at 2.19–2.24 Å
O ×4 at 0.2284 0.5503 0.1248; neighbours 1 P at 1.53 Å, 3 Na at 2.23–2.60 Å
Volume 179.5 Å³ per formula unit, formation energy -3569 kJ/mol

# Crystal structures of Na3V2P3O12 (±13 kJ/mol)

1) C2/c, 235.0 Å³ per formula unit, relative energy 0.0 kJ/mol
   Na: 6 to 8 O at 2.37–2.84 Å
   V: 6 O at 1.93–2.05 Å
   P: 4 O at 1.51–1.55 Å
   O: 1 P at 1.51–1.55 Å, 1 V at 1.93–2.05 Å, 1 to 3 Na at 2.37–2.84 Å

2) P2_1/c, 235.8 Å³ per formula unit, relative energy 66.6 kJ/mol
   Na: 6 to 8 O at 2.16–3.04 Å
   V: 6 O at 1.93–2.11 Å
   P: 4 O at 1.50–1.55 Å
   O: 1 P at 1.50–1.55 Å, 1 V at 1.93–2.11 Å, 1 to 3 Na at 2.16–3.04 Å

# Crystal structures of NaLiV2O6 (±7 meV/atom)

1) P1, 126.0 Å³ per formula unit, energy above the lowest 7 meV/atom
   Na: 6 to 7 O at 2.24–2.98 Å
   Li: 3 to 6 O at 1.91–2.27 Å
   V: 4 O at 1.63–1.81 Å
   O: 1 to 2 V at 1.63–1.81 Å, 0 to 3 Li at 1.91–2.27 Å, 0 to 2 Na at 2.24–2.98 Å
2) C2/c, 131.5 Å³ per formula unit, energy above the lowest 3 meV/atom
   Na: 6 O at 2.34–2.45 Å
   Li: 4 O at 1.95–1.98 Å
   V: 4 O at 1.64–1.80 Å
   O: 1 to 2 V at 1.64–1.80 Å, 0 to 1 Li at 1.95–1.98 Å, 0 to 2 Na at 2.34–2.45 Å
3) C2/c, 124.0 Å³ per formula unit, energy above the lowest 0 meV/atom
   Na: 6 O at 2.31–2.62 Å
   Li: 6 O at 2.12–2.20 Å
   V: 4 O at 1.64–1.80 Å
   O: 1 to 2 V at 1.64–1.80 Å, 0 to 2 Li at 2.12–2.20 Å, 1 Na at 2.31–2.62 Å

# Crystal structures of Na2VPO6 (±1.5 kcal/mol)

A) P2_1/c, 133.6 Å³ per formula unit, relative energy 0.0 kcal/mol
   Na: 6 O at 2.28–2.93 Å
   V: 5 O at 1.63–2.03 Å
   P: 4 O at 1.50–1.56 Å
   O: 0 to 1 P at 1.50–1.56 Å, 0 to 1 V at 1.63–2.03 Å, 1 to 3 Na at 2.28–2.93 Å

B) Pna2_1, 121.8 Å³ per formula unit, relative energy 0.2 kcal/mol
   Na: 6 O at 2.21–2.84 Å
   V: 6 O at 1.62–2.38 Å
   P: 4 O at 1.51–1.56 Å
   O: 1 V at 1.62–2.38 Å, 2 Na at 2.21–2.84 Å, 0 to 1 P at 1.51–1.56 Å

# Crystal structures of NaMg14V (±2 kcal/mol)

1) P-6m2, 359.8 Å³ per formula unit, relative energy 0.0 kcal/mol; a = 6.381 Å, c = 10.205 Å
   Na: 12 Mg at 3.19–3.22 Å
   Mg: 10 to 12 Mg at 3.07–3.24 Å, 0 to 2 V at 3.04–3.19 Å, 0 to 2 Na at 3.19–3.22 Å
   V: 12 Mg at 3.04–3.19 Å
2) Amm2, 360.7 Å³ per formula unit, relative energy 4.9 kcal/mol; a = 10.205 Å, b = 6.428 Å, c = 10.998 Å
   Na: 10 Mg at 3.14–3.19 Å, 2 V at 3.21 Å
   Mg: 8 to 12 Mg at 3.09–3.30 Å, 0 to 2 V at 3.06–3.22 Å, 0 to 2 Na at 3.14–3.19 Å
   V: 10 Mg at 3.06–3.22 Å, 2 Na at 3.21 Å

# Relaxed crystal structures (±0.03 eV per atom)

NaV2O5
Space group P2_1/m (No. 11), 16 atoms in the conventional cell
Cell: a = 4.783 Å, b = 3.597 Å, c = 11.289 Å, β = 90.65 °
Na ×2 at 0.3583 0.7500 0.2600
V ×2 at 0.8889 0.2500 0.4052
V ×2 at 0.1068 0.7500 0.8994
O ×2 at 0.0209 0.2500 0.2444
O ×2 at 0.5542 0.2500 0.3826
O ×2 at 0.0275 0.7500 0.4245
O ×2 at 0.4417 0.7500 0.8861
O ×2 at 0.0006 0.2500 0.9306
Volume 97.1 Å³ per formula unit, formation energy -19.66 eV per formula unit

---

NaV6O15
Space group Cm (No. 8), 44 atoms in the conventional cell
Cell: a = 15.309 Å, b = 3.605 Å, c = 9.993 Å, β = 109.98 °
Na ×2 at 0.0012 0.0000 0.5964
V ×2 at 0.1627 0.5000 0.9031
V ×2 at 0.3396 0.0000 0.1027
V ×2 at 0.3795 0.5000 0.8776
V ×2 at 0.1135 0.0000 0.1184
V ×2 at 0.2087 0.5000 0.5874
V ×2 at 0.2858 0.0000 0.4088
O ×2 at 0.3676 0.0000 0.9223
O ×2 at 0.1359 0.5000 0.0795
O ×2 at 0.0629 0.5000 0.7785
O ×2 at 0.4390 0.0000 0.2208
O ×2 at 0.2401 0.0000 0.5723
O ×2 at 0.2550 0.5000 0.4249
O ×2 at 0.2373 0.5000 0.7758
O ×2 at 0.2648 0.0000 0.2232
O ×2 at 0.3943 0.5000 0.7261
O ×2 at 0.1095 0.0000 0.2764
O ×2 at 0.0979 0.5000 0.5301
O ×2 at 0.3968 0.0000 0.4780
O ×2 at 0.1859 0.0000 0.9432
O ×2 at 0.3152 0.5000 0.0546
O ×2 at 0.4995 0.5000 0.0060
Volume 259.2 Å³ per formula unit, formation energy -52.51 eV per formula unit

---

Na2V2O5
Space group Pbcn (No. 60), 36 atoms in the conventional cell
Cell: a = 6.656 Å, b = 4.820 Å, c = 16.790 Å
Na ×8 at 0.0998 0.7401 0.4461
V ×8 at 0.0939 0.2036 0.1521
O ×4 at 0.0000 0.2667 0.2500
O ×8 at 0.0548 0.2603 0.4294
O ×8 at 0.1471 0.8294 0.1422
Volume 134.6 Å³ per formula unit, formation energy -20.53 eV per formula unit

# Relaxed crystal structure (±0.03 eV/atom)

### NaV2P2O14
Space group P1 (No. 1), 19 atoms in the conventional cell
Cell: a = 6.179 Å, b = 6.203 Å, c = 7.253 Å, α = 108.45 °, β = 93.03 °, γ = 90.13 °
Na ×1 at 0.6784 0.0720 0.5717; neighbours 6 O at 2.29–2.95 Å
V ×1 at 0.4290 0.1031 0.1255; neighbours 5 O at 1.60–1.96 Å
V ×1 at 0.9333 0.6409 0.2482; neighbours 5 O at 1.56–1.97 Å
P ×1 at 0.9239 0.1173 0.1698; neighbours 4 O at 1.50–1.57 Å
P ×1 at 0.4288 0.6250 0.1748; neighbours 4 O at 1.51–1.57 Å
O ×1 at 0.4577 0.1858 0.3575; neighbours 1 V at 1.60 Å, 1 Na at 2.29 Å
O ×1 at 0.9162 0.5558 0.0215; neighbours 1 V at 1.56 Å
O ×1 at 0.4299 0.3788 0.0508; neighbours 1 P at 1.51 Å, 1 V at 1.95 Å
O ×1 at 0.7235 0.0672 0.0320; neighbours 1 P at 1.52 Å, 1 V at 1.96 Å
O ×1 at 0.4187 0.7723 0.0445; neighbours 1 P at 1.51 Å, 1 V at 1.95 Å
O ×1 at 0.1213 0.0773 0.0515; neighbours 1 P at 1.50 Å, 1 V at 1.94 Å
O ×1 at 0.2297 0.6722 0.3072; neighbours 1 P at 1.57 Å, 1 V at 1.85 Å
O ×1 at 0.6318 0.6880 0.3196; neighbours 1 P at 1.56 Å, 1 V at 1.96 Å, 1 Na at 2.51 Å
O ×1 at 0.9217 0.3699 0.3067; neighbours 1 P at 1.57 Å, 1 V at 1.86 Å
O ×1 at 0.9240 0.9732 0.3105; neighbours 1 P at 1.56 Å, 1 V at 1.97 Å, 1 Na at 2.42 Å
O ×1 at 0.2612 0.0790 0.6732; neighbours 1 O at 1.20 Å, 1 Na at 2.71 Å
O ×1 at 0.8728 0.7241 0.6778; neighbours 1 O at 1.20 Å, 1 Na at 2.77 Å
O ×1 at 0.1308 0.2271 0.6920; neighbours 1 O at 1.20 Å, 1 Na at 2.95 Å
O ×1 at 0.7281 0.5980 0.6868; neighbours 1 O at 1.20 Å
Volume 263.3 Å³ per formula unit, formation energy -1.928 eV/atom

# Crystal structures of Na4MgV4O10 (±3 kcal/mol)

1) P1, 213.6 Å³ per formula unit, energy above the lowest 0.0 kcal/mol; a = 5.434 Å, b = 5.590 Å, c = 7.958 Å, α = 110.0 °, β = 108.4 °, γ = 90.7 °
   Na: 6 to 7 O at 2.21–2.73 Å
   Mg: 5 O at 2.09–2.15 Å
   V: 4 to 6 O at 1.70–2.14 Å, 0 to 1 V at 2.74 Å
   O: 2 V at 1.70–2.14 Å, 0 to 1 Mg at 2.09–2.15 Å, 2 to 3 Na at 2.21–2.73 Å

2) P1, 212.6 Å³ per formula unit, energy above the lowest 17.0 kcal/mol; a = 5.476 Å, b = 5.737 Å, c = 7.820 Å, α = 111.2 °, β = 110.0 °, γ = 90.5 °
   Na: 7 to 8 O at 2.16–2.95 Å
   Mg: 5 O at 2.00–2.11 Å
   V: 4 to 6 O at 1.72–2.55 Å
   O: 2 V at 1.72–2.55 Å, 2 to 4 Na at 2.16–2.95 Å, 0 to 1 Mg at 2.00–2.11 Å

3) P1, 220.9 Å³ per formula unit, energy above the lowest 27.2 kcal/mol; a = 5.510 Å, b = 5.552 Å, c = 8.000 Å, α = 107.6 °, β = 107.1 °, γ = 92.1 °
   Na: 7 O at 2.18–2.75 Å
   Mg: 4 O at 1.86–1.96 Å
   V: 4 to 6 O at 1.70–2.25 Å, 0 to 1 V at 2.72 Å
   O: 2 V at 1.70–2.25 Å, 2 to 4 Na at 2.18–2.75 Å, 0 to 1 Mg at 1.86–1.96 Å

# Relaxed crystal structures (±0.03 eV/atom)

NaVO3
Space group R3m (No. 160), 15 atoms in the conventional cell
Cell: a = 5.308 Å, c = 6.692 Å
Na ×3 at 0.3333 0.6667 0.1912; neighbours 12 O at 2.47–2.96 Å
V ×3 at 0.3333 0.6667 0.7019; neighbours 6 O at 1.70–2.14 Å
O ×9 at 0.9986 0.4993 0.4795; neighbours 2 V at 1.70–2.14 Å, 4 Na at 2.47–2.96 Å
Volume 54.4 Å³ per formula unit, formation energy -2.338 eV/atom

Na2FeO3
Space group P-6c2 (No. 188), 24 atoms in the conventional cell
Cell: a = 5.252 Å, c = 10.704 Å
Na ×6 at 0.9940 0.6759 0.7500; neighbours 6 O at 2.25–2.52 Å
Na ×2 at 0.0000 0.0000 0.5000; neighbours 6 O at 2.25 Å
Fe ×2 at 0.3333 0.6667 0.5000; neighbours 6 O at 2.04 Å
Fe ×2 at 0.6667 0.3333 0.5000; neighbours 6 O at 1.90 Å
O ×12 at 0.9802 0.6131 0.1004; neighbours 2 Fe at 1.90–2.04 Å, 4 Na at 2.25–2.52 Å
Volume 63.9 Å³ per formula unit, formation energy -1.621 eV/atom

Ba3SrMg2Te2O12
Space group R3m (No. 160), 60 atoms in the conventional cell
Cell: a = 5.684 Å, c = 27.823 Å
Ba ×3 at 0.6667 0.3333 0.2085; neighbours 12 O at 2.84–2.88 Å
Ba ×3 at 0.0000 0.0000 0.1245; neighbours 12 O at 2.84–2.86 Å
Ba ×3 at 0.3333 0.6667 0.2921; neighbours 12 O at 2.82–2.84 Å
Sr ×3 at 0.3333 0.6667 0.0414; neighbours 12 O at 2.80–2.84 Å
Mg ×3 at 0.0000 0.0000 0.0004; neighbours 6 O at 2.09 Å
Mg ×3 at 0.3333 0.6667 0.1662; neighbours 6 O at 2.10 Å
Te ×3 at 0.6667 0.3333 0.0827; neighbours 6 O at 1.92 Å
Te ×3 at 0.0000 0.0000 0.2507; neighbours 6 O at 1.92 Å
O ×9 at 0.3480 0.1740 0.0432; neighbours 1 Te at 1.92 Å, 1 Mg at 2.09 Å, 2 Ba at 2.82–2.84 Å, 2 Sr at 2.84 Å
O ×9 at 0.6817 0.8409 0.2106; neighbours 1 Te at 1.92 Å, 1 Mg at 2.11 Å, 4 Ba at 2.84–2.86 Å
O ×9 at 0.5060 0.4940 0.1220; neighbours 1 Te at 1.92 Å, 1 Mg at 2.10 Å, 1 Sr at 2.81 Å, 3 Ba at 2.84–2.88 Å
O ×9 at 0.8422 0.1578 0.2911; neighbours 1 Te at 1.92 Å, 1 Mg at 2.10 Å, 1 Sr at 2.80 Å, 3 Ba at 2.84–2.88 Å
Volume 259.5 Å³ per formula unit, formation energy -2.636 eV/atom

AlInS3
Space group P6_1 (No. 169), 30 atoms in the conventional cell
Cell: a = 6.662 Å, c = 17.790 Å
Al ×6 at 0.9848 0.3162 0.3201; neighbours 4 S at 2.23–2.28 Å
In ×6 at 0.6652 0.9966 0.1257; neighbours 5 S at 2.47–2.69 Å
S ×6 at 0.3254 0.3665 0.6417; neighbours 1 Al at 2.23 Å, 2 In at 2.47–2.69 Å
S ×6 at 0.9952 0.7074 0.9474; neighbours 2 Al at 2.26–2.28 Å, 1 In at 2.52 Å
S ×6 at 0.3455 0.9724 0.7745; neighbours 1 Al at 2.23 Å, 2 In at 2.48–2.66 Å
Volume 114.0 Å³ per formula unit, formation energy -1.035 eV/atom

CdCu4FeSn2Se8
Space group P-42m (No. 111), 16 atoms in the conventional cell
Cell: a = 5.762 Å, c = 11.297 Å
Cd ×1 at 0.5000 0.5000 0.0000; neighbours 4 Se at 2.62 Å
Fe ×1 at 0.0000 0.0000 0.5000; neighbours 4 Se at 2.48 Å
Cu ×4 at 0.0000 0.5000 0.2551; neighbours 4 Se at 2.42 Å
Sn ×1 at 0.0000 0.0000 0.0000; neighbours 4 Se at 2.54 Å
Sn ×1 at 0.5000 0.5000 0.5000; neighbours 4 Se at 2.55 Å
Se ×4 at 0.2444 0.2444 0.1400; neighbours 2 Cu at 2.42 Å, 1 Sn at 2.54 Å, 1 Cd at 2.62 Å
Se ×4 at 0.7556 0.7556 0.6301; neighbours 2 Cu at 2.42 Å, 1 Fe at 2.48 Å, 1 Sn at 2.55 Å
Volume 375.0 Å³ per formula unit, formation energy -0.451 eV/atom

LiNiMn2O6
Space group P-1 (No. 2), 10 atoms in the conventional cell
Cell: a = 2.862 Å, b = 5.742 Å, c = 6.401 Å, α = 75.46 °, β = 77.22 °, γ = 88.31 °
Li ×1 at 0.5000 0.5000 0.5000; neighbours 6 O at 2.06–2.13 Å
Mn ×2 at 0.8195 0.6794 0.8381; neighbours 6 O at 1.86–1.93 Å
Ni ×1 at 0.5000 0.0000 0.5000; neighbours 6 O at 1.88–2.07 Å
O ×2 at 0.0468 0.2438 0.4694; neighbours 1 Mn at 1.86 Å, 2 Ni at 1.88–2.07 Å, 2 Li at 2.06–2.13 Å
O ×2 at 0.6717 0.5479 0.1532; neighbours 3 Mn at 1.92 Å, 1 Li at 2.11 Å
O ×2 at 0.6778 0.1000 0.1869; neighbours 2 Mn at 1.88 Å, 1 Ni at 1.90 Å
Volume 99.3 Å³ per formula unit, formation energy -1.707 eV/atom

MgZn4Co6O16
Space group P3m1 (No. 156), 27 atoms in the conventional cell
Cell: a = 5.686 Å, c = 9.393 Å
Mg ×1 at 0.6667 0.3333 0.0292; neighbours 4 O at 1.83–1.91 Å
Zn ×1 at 0.3333 0.6667 0.0301; neighbours 6 O at 2.04–2.18 Å
Zn ×1 at 0.0000 0.0000 0.5294; neighbours 6 O at 2.03–2.12 Å
Zn ×1 at 0.3333 0.6667 0.4247; neighbours 4 O at 1.91–1.99 Å
Zn ×1 at 0.0000 0.0000 0.9231; neighbours 4 O at 1.92–2.08 Å
Co ×3 at 0.3321 0.1660 0.2555; neighbours 6 O at 1.87–1.94 Å
Co ×3 at 0.5002 0.4998 0.7378; neighbours 6 O at 1.83–1.93 Å
O ×3 at 0.5082 0.4918 0.1467; neighbours 2 Co at 1.90 Å, 1 Mg at 1.91 Å, 1 Zn at 2.04 Å
O ×3 at 0.3525 0.1763 0.6416; neighbours 2 Co at 1.83 Å, 1 Zn at 2.03 Å
O ×3 at 0.1846 0.8154 0.8581; neighbours 2 Zn at 1.92–2.18 Å, 2 Co at 1.93 Å
O ×3 at 0.7042 0.8521 0.3654; neighbours 2 Co at 1.87 Å, 2 Zn at 1.91–2.12 Å
O ×1 at 0.6667 0.3333 0.3549; neighbours 3 Co at 1.89 Å
O ×1 at 0.6667 0.3333 0.8347; neighbours 1 Mg at 1.83 Å, 3 Co at 1.88 Å
O ×1 at 0.0000 0.0000 0.1444; neighbours 3 Co at 1.94 Å, 1 Zn at 2.08 Å
O ×1 at 0.3333 0.6667 0.6370; neighbours 3 Co at 1.90 Å, 1 Zn at 1.99 Å
Volume 263.0 Å³ per formula unit, formation energy -1.418 eV/atom

Ca3PbO
Space group Pm-3m (No. 221), 5 atoms in the conventional cell
Cell: a = 4.815 Å
Ca ×3 at 0.0000 0.5000 0.0000; neighbours 2 O at 2.41 Å, 4 Pb at 3.40 Å, 8 Ca at 3.40 Å
Pb ×1 at 0.5000 0.5000 0.5000; neighbours 12 Ca at 3.40 Å
O ×1 at 0.0000 0.0000 0.0000; neighbours 6 Ca at 2.41 Å
Volume 111.6 Å³ per formula unit, formation energy -1.744 eV/atom

# Average Na voltages between lowest structures, 0 K

composition without Na,step,Na per unit of it,voltage against Na metal (V),± (V)
V2O3,V2O3 to NaV10O15,0 to 0.2,0.38,0.2
V2O5,V2O5 to NaV8O20,0 to 0.25,3.76,0.2
V2O5,NaV8O20 to NaV6O15,0.25 to 0.33,3.75,0.6
V2O5,NaV6O15 to NaV2O5,0.33 to 1,3.24,0.14
V2O5,NaV2O5 to Na9V14O35,1 to 1.29,2.43,0.2